Crystal structure (calculated, ±0.9 kcal/mol per atom)

### Th3O
Space group Immm (No. 71), 8 atoms in the conventional cell
Cell: a = 3.625 Å, b = 5.077 Å, c = 10.854 Å
Th ×4 at 0.0000 0.0000 0.8356; neighbours 2 O at 2.54 Å
Th ×2 at 0.5000 0.5000 0.0000; neighbours 2 O at 2.54 Å
O ×2 at 0.0000 0.5000 0.5000; neighbours 6 Th at 2.54 Å
Volume 99.9 Å³ per formula unit, formation energy -128 kcal/mol